# Mixtures of solids and their lowest-energy products at 0 K (computed)

GeSe2 + ThSe2: no products of lower energy found
HfCl4 + MoCl6: no products of lower energy found
PI3 + CrI3: no products of lower energy found